Crystal structures (calculated, ±1.2 kcal/mol per atom)

HgGaO2
Space group R-3m (No. 166), 12 atoms in the conventional cell
Cell: a = 2.983 Å, c = 19.918 Å
Ga ×3 at 0.3333 0.6667 0.1667
Hg ×3 at 0.0000 0.0000 0.0000
O ×6 at 0.0000 0.0000 0.1165
Volume 51.2 Å³ per formula unit, formation energy −127 kcal/mol

Pm2HgGa
Space group Fm-3m (No. 225), 16 atoms in the conventional cell
Cell: a = 7.376 Å
Pm ×8 at 0.7500 0.7500 0.2500
Ga ×4 at 0.0000 0.5000 0.0000
Hg ×4 at 0.5000 0.5000 0.0000
Volume 100.3 Å³ per formula unit, formation energy −58 kcal/mol

Sc2HgGa
Space group Imm2 (No. 44), 8 atoms in the conventional cell
Cell: a = 3.307 Å, b = 8.567 Å, c = 6.069 Å
Sc ×4 at 0.5000 0.2832 0.3410
Ga ×2 at 0.0000 0.0000 0.2178
Hg ×2 at 0.5000 0.0000 0.6009
Volume 86.0 Å³ per formula unit, formation energy −32 kcal/mol

HgGa2Se4
Space group I-4 (No. 82), 14 atoms in the conventional cell
Cell: a = 5.695 Å, c = 10.785 Å
Ga ×2 at 0.0000 0.0000 0.5000
Ga ×2 at 0.5000 0.0000 0.2500
Hg ×2 at 0.0000 0.0000 0.0000
Se ×8 at 0.2560 0.7215 0.1402
Volume 174.9 Å³ per formula unit, formation energy −104 kcal/mol